## Crystal structure (calculated, ±3 kJ/mol per atom)

### NaAl3P2O14
Space group P4_12_12 (No. 92), 80 atoms in the conventional cell
Cell: a = 7.253 Å, c = 18.250 Å
Na ×4 at 0.9120 0.0880 0.2500; neighbours 8 O at 2.45–2.87 Å
Al ×8 at 0.9469 0.3760 0.4921; neighbours 6 O at 1.79–1.99 Å
Al ×4 at 0.5960 0.4040 0.7500; neighbours 6 O at 1.83–2.02 Å
P ×8 at 0.6656 0.1363 0.4024; neighbours 4 O at 1.53 Å
O ×8 at 0.4784 0.0998 0.4386; neighbours 1 P at 1.53 Å, 1 Al at 1.84 Å, 1 Na at 2.57 Å
O ×8 at 0.8100 0.9833 0.4124; neighbours 1 P at 1.54 Å, 1 Al at 1.83 Å
O ×8 at 0.7432 0.3126 0.4365; neighbours 1 P at 1.53 Å, 1 Al at 1.85 Å, 1 Na at 2.76 Å
O ×8 at 0.6339 0.1615 0.3201; neighbours 1 P at 1.53 Å, 1 Al at 1.79 Å, 1 Na at 2.45 Å
O ×8 at 0.6296 0.1359 0.7757; neighbours 1 O at 1.35 Å, 2 Al at 1.99–2.02 Å
O ×8 at 0.7746 0.5529 0.5285; neighbours 1 O at 1.35 Å, 1 Al at 1.91 Å, 1 Na at 2.87 Å
O ×8 at 0.8978 0.1496 0.5348; neighbours 2 Al at 1.85–1.89 Å
Volume 240.0 Å³ per formula unit, formation energy -4063 kJ/mol